Crystal structure (computed, machine-learned potential, ±0.7 kcal/mol per atom)

LiBe4Er4Si2O14
Space group Cm (No. 8), 50 atoms in the conventional cell
Cell: a = 10.308 Å, b = 10.228 Å, c = 4.831 Å, β = 91.72 °
Li ×2 at 0.1230 0.5000 0.9176
Er ×2 at 0.3476 0.0000 0.5229
Er ×2 at 0.1742 0.5000 0.4538
Er ×4 at 0.0100 0.1584 0.4962
Be ×2 at 0.3702 0.5000 0.9608
Be ×2 at 0.1405 0.0000 0.9666
Be ×4 at 0.4890 0.1442 0.0489
Si ×4 at 0.2488 0.7477 0.0033
O ×2 at 0.4907 0.0000 0.1754
O ×2 at 0.0031 0.0000 0.8165
O ×2 at 0.3765 0.5000 0.2912
O ×2 at 0.1493 0.0000 0.2960
O ×4 at 0.5014 0.1417 0.7207
O ×4 at 0.6282 0.2074 0.1994
O ×4 at 0.8723 0.2842 0.2063
O ×4 at 0.2112 0.8716 0.8068
O ×4 at 0.2845 0.6232 0.8111
Volume 254.5 Å³ per formula unit, formation energy -1910 kcal/mol